# Crystal structures (computed, ±5 kJ/mol per atom)

MgNi4YH4
Space group F-43m (No. 216), 40 atoms in the conventional cell
Cell: a = 7.394 Å
Y ×4; neighbours 4 H at 2.05 Å
Mg ×4
Ni ×16; neighbours 3 H at 1.69 Å
H ×16; neighbours 3 Ni at 1.69 Å, 1 Y at 2.05 Å
Volume 101.1 Å³ per formula unit, formation energy -200 kJ/mol

V6H36C12O19
Space group Pna2_1 (No. 33), 292 atoms in the conventional cell
Cell: a = 20.606 Å, b = 9.913 Å, c = 13.308 Å
V: neighbours 6 O at 1.58–2.32 Å
H: neighbours 1 C at 1.09 Å
C: neighbours 3 H at 1.09 Å, 1 O at 1.42 Å
O: neighbours 1 to 6 V at 1.58–2.32 Å, 0 to 1 C at 1.42 Å
Volume 679.6 Å³ per formula unit, formation energy -6157 kJ/mol

NaPt2Se3
Space group P6_3mc (No. 186), 24 atoms in the conventional cell
Cell: a = 7.320 Å, c = 11.383 Å
Na ×2; neighbours 3 Se at 3.10 Å
Na ×2; neighbours 3 Se at 3.05 Å
Pt ×6; neighbours 4 Se at 2.44 Å
Pt ×2; neighbours 6 Se at 2.50 Å
Se ×6; neighbours 3 Pt at 2.45–2.50 Å, 1 Na at 3.10 Å
Se ×6; neighbours 3 Pt at 2.44–2.50 Å, 1 Na at 3.05 Å
Volume 132.1 Å³ per formula unit, formation energy -342 kJ/mol